## Crystal structures of ThRhSi (calculated, machine-learned potential, ±0.5 kcal/mol)

1) Imma, 60.9 Å³ per formula unit, energy above the lowest 11.8 kcal/mol; a = 3.932 Å, b = 4.063 Å, c = 15.253 Å
   Th (0.000, 0.250, 0.379): 6 Rh at 2.99–3.35 Å, 6 Si at 3.13–3.29 Å, 8 Th at 3.93–4.40 Å
   Si (0.500, 0.750, 0.290): 2 Si at 2.32 Å, 1 Rh at 2.33 Å, 6 Th at 3.13–3.29 Å
   Rh (0.500, 0.750, 0.443): 1 Si at 2.33 Å, 2 Rh at 2.67 Å, 6 Th at 2.99–3.35 Å

2) I4_1md, 61.2 Å³ per formula unit, energy above the lowest 0.0 kcal/mol; a = 4.134 Å, c = 14.321 Å
   Th (0.500, 0.500, 0.829): 6 Rh at 3.10–3.19 Å, 6 Si at 3.14–3.20 Å, 8 Th at 4.13 Å
   Si (0.500, 0.500, 0.250): 3 Rh at 2.38–2.41 Å, 6 Th at 3.14–3.20 Å
   Rh (0.000, 0.000, 0.918): 3 Si at 2.38–2.41 Å, 6 Th at 3.10–3.19 Å

## Crystal structures of ThRu2B2 (±3 kJ/mol)

1) P-1, 69.0 Å³ per formula unit, energy above the lowest 170.8 kJ/mol; a = 5.897 Å, b = 6.634 Å, c = 14.633 Å, α = 102.2 °, β = 97.0 °, γ = 94.3 °
   Th: 7 to 8 Ru at 2.67–3.94 Å, 3 to 5 B at 2.65–3.38 Å, 7 Th at 3.07–5.09 Å
   B: 0 to 2 B at 1.83–1.90 Å, 4 to 6 Ru at 2.10–2.80 Å, 1 to 3 Th at 2.65–3.38 Å
   Ru: 4 to 6 B at 2.10–2.80 Å, 4 to 7 Ru at 2.73–3.64 Å, 3 to 4 Th at 2.67–3.94 Å

2) Fddd, 73.4 Å³ per formula unit, energy above the lowest 0.0 kJ/mol; a = 6.463 Å, b = 9.078 Å, c = 10.007 Å
   Th: 6 B at 2.88–3.04 Å, 10 Ru at 3.01–3.64 Å, 4 Th at 3.74 Å
   B: 4 Ru at 2.07–2.15 Å, 3 Th at 2.88–3.04 Å
   Ru: 4 B at 2.07–2.15 Å, 3 Ru at 2.72–2.79 Å, 5 Th at 3.01–3.64 Å

## Median bond lengths in relaxed crystals

bond	neighbours	average length, median (Å)	average length, middle 80% (Å)	crystals	example
Th–S	6	2.84	2.77–2.85	9	KCuThS3
U–S	6	2.72	2.64–2.78	40	ScUS2
Np–S	6	2.71	2.69–2.78	6	NpS

## Mixtures of solids and their lowest-energy products at 0 K

ThS2 + OsS2: no products of lower energy found
PbCl2 + Co: no products of lower energy found